## Mixtures of solids and their lowest-energy products at 0 K (computed)

PdTe + 2 Cs → Pd + Cs2Te   -280 ± 15 kJ/mol
SiF4 + PtF4: no products of lower energy found
3 SnBr2 + 2 Ce → 3 Sn + 2 CeBr3   -1005 ± 20 kJ/mol
7 SnI2 + 21 TlI → 5 Tl4SnI6 + TlSn2I5   -59 ± 30 kJ/mol
3 Rh2S3 + 8 Bi → Bi2S3 + 6 BiRhS   -127 ± 80 kJ/mol
RuSe2 + Fe: no products of lower energy found
WO3 + OsO2: no products of lower energy found
GeI2 + ScI3: no products of lower energy found
3 PdS2 + 4 Sm → 3 Pd + 2 Sm2S3   -2021 ± 40 kJ/mol
CeF4 + HF: no products of lower energy found


PdTe + TiTe2: no products of lower energy found

ErI3 + Tl: no products of lower energy found